Crystal structures (computed, machine-learned potential, ±0.05 eV/atom)

### CaMg6Zr
Space group P-6m2 (No. 187), 8 atoms in the conventional cell
Cell: a = 6.544 Å, c = 5.128 Å
Ca ×1; neighbours 12 Mg at 3.23–3.27 Å
Mg ×3; neighbours 2 Zr at 3.15 Å, 8 Mg at 3.18–3.36 Å, 2 Ca at 3.27 Å
Mg ×3; neighbours 8 Mg at 3.14–3.40 Å, 2 Ca at 3.23 Å, 2 Zr at 3.27 Å
Zr ×1; neighbours 12 Mg at 3.15–3.27 Å
Volume 190.2 Å³ per formula unit, formation energy 0.027 eV/atom

---

### Ca3Mn
Space group Fm-3m (No. 225), 16 atoms in the conventional cell
Cell: a = 8.161 Å
Ca ×8; neighbours 10 Ca at 3.53–4.08 Å, 4 Mn at 3.53 Å
Ca ×4; neighbours 8 Ca at 3.53 Å
Mn ×4; neighbours 8 Ca at 3.53 Å
Volume 135.9 Å³ per formula unit, formation energy 0.240 eV/atom

---

### Ca4MnN4
Space group Pnma (No. 62), 36 atoms in the conventional cell
Cell: a = 11.015 Å, b = 4.895 Å, c = 10.882 Å
Ca ×4; neighbours 6 N at 2.46–3.03 Å
Ca ×4; neighbours 5 N at 2.34–3.08 Å
Ca ×4; neighbours 5 N at 2.37–2.50 Å
Ca ×4; neighbours 4 N at 2.29–2.55 Å
Mn ×4; neighbours 3 N at 1.68–1.81 Å
N ×4; neighbours 1 Mn at 1.70 Å, 5 Ca at 2.55–3.03 Å
N ×4; neighbours 5 Ca at 2.29–2.46 Å
N ×4; neighbours 1 Mn at 1.81 Å, 5 Ca at 2.44–2.50 Å
N ×4; neighbours 1 Mn at 1.68 Å, 5 Ca at 2.49–3.08 Å
Volume 146.7 Å³ per formula unit, formation energy −0.802 eV/atom